Crystal structures of Sm3SiS6Cl (calculated, from a machine-learned potential, ±1.7 kcal/mol)

a) P2_1, 240.7 Å³ per formula unit, energy above the lowest 3.3 kcal/mol; a = 9.808 Å, b = 5.637 Å, c = 9.907 Å, β = 118.5 °
   Sm: 6 to 7 S at 2.72–3.07 Å, 1 to 2 Cl at 2.83–3.07 Å
   Si: 4 S at 2.09–2.14 Å
   S: 0 to 1 Si at 2.09–2.14 Å, 3 to 4 Sm at 2.72–3.07 Å
   Cl: 4 Sm at 2.83–3.07 Å

b) Pnma, 251.4 Å³ per formula unit, energy above the lowest 0.0 kcal/mol; a = 12.265 Å, b = 10.235 Å, c = 16.023 Å
   Sm: 6 to 8 S at 2.71–3.74 Å, 0 to 2 Cl at 2.78–2.88 Å
   Si: 4 S at 2.10–2.14 Å
   S: 0 to 1 Si at 2.10–2.14 Å, 3 to 5 Sm at 2.71–3.74 Å
   Cl: 3 Sm at 2.78–2.88 Å


Crystal structures of Sm3TaO7 (±7 kJ/mol)

a) Pnma, 150.7 Å³ per formula unit, energy above the lowest 7.0 kJ/mol; a = 7.533 Å, b = 10.732 Å, c = 7.457 Å
   Sm (0.492, 0.250, 0.721): 8 O at 2.36–3.06 Å
   Sm (0.250, 0.978, 0.541): 7 O at 2.26–2.64 Å
   Ta (0.501, 0.750, 0.751): 6 O at 1.94–2.02 Å
   O (0.465, 0.374, 0.450): 1 Ta at 2.02 Å, 3 Sm at 2.36–2.42 Å
   O (0.461, 0.884, 0.920): 1 Ta at 1.94 Å, 3 Sm at 2.35–3.06 Å
   O (0.252, 0.250, 0.172): 2 Ta at 1.95–1.99 Å, 2 Sm at 2.64 Å
   O (0.246, 0.382, 0.772): 4 Sm at 2.26–2.38 Å
b) Cmcm, 151.2 Å³ per formula unit, energy above the lowest 0.0 kJ/mol; a = 7.476 Å, b = 10.661 Å, c = 7.589 Å
   Sm (0.234, 0.767, 0.750): 7 O at 2.24–2.55 Å
   Sm (0.500, 0.000, 0.500): 8 O at 2.34–2.65 Å
   Ta (0.000, 0.000, 0.000): 6 O at 1.97–2.00 Å
   O (0.500, 0.559, 0.250): 2 Ta at 2.00 Å, 2 Sm at 2.55 Å
   O (0.500, 0.864, 0.250): 4 Sm at 2.24–2.38 Å
   O (0.194, 0.876, 0.030): 1 Ta at 1.97 Å, 3 Sm at 2.33–2.65 Å
   O (0.500, 0.871, 0.750): 4 Sm at 2.28–2.34 Å
c) Cmme, 150.4 Å³ per formula unit, energy above the lowest 47.6 kJ/mol; a = 7.636 Å, b = 14.420 Å, c = 5.462 Å
   Sm (0.500, 0.376, 0.524): 7 O at 2.14–2.71 Å
   Sm (0.750, 0.500, 0.000): 8 O at 2.35–2.55 Å
   Ta (0.250, 0.750, 0.000): 6 O at 1.98–2.00 Å
   O (0.500, 0.750, 0.107): 2 Ta at 2.00 Å, 2 Sm at 2.71 Å
   O (0.724, 0.350, 0.245): 1 Ta at 1.98 Å, 3 Sm at 2.32–2.55 Å
   O (0.000, 0.497, 0.252): 4 Sm at 2.14–2.36 Å
d) Cmcm, 149.5 Å³ per formula unit, energy above the lowest 8.7 kJ/mol; a = 10.742 Å, b = 7.351 Å, c = 7.572 Å
   Sm (0.229, 0.292, 0.250): 7 O at 2.24–2.65 Å
   Sm (0.000, 0.000, 0.000): 8 O at 2.36–2.67 Å
   Ta (0.000, 0.500, 0.000): 6 O at 1.97 Å
   O (0.369, 0.523, 0.250): 4 Sm at 2.24–2.36 Å
   O (0.128, 0.691, 0.034): 1 Ta at 1.98 Å, 3 Sm at 2.37–2.67 Å
   O (0.000, 0.573, 0.750): 2 Ta at 1.97 Å, 2 Sm at 2.65 Å